Crystal structure (computed, ±0.03 eV/atom)

Bi2O3
Space group P2_1/c (No. 14), 40 atoms in the conventional cell
Cell: a = 9.065 Å, b = 7.323 Å, c = 10.030 Å, β = 102.14 °
Bi ×4 at 0.7060 0.9075 0.5713; neighbours 5 O at 2.10–2.56 Å
Bi ×4 at 0.0860 0.4017 0.1839; neighbours 6 O at 2.13–2.88 Å
Bi ×4 at 0.5671 0.1251 0.1613; neighbours 5 O at 2.10–2.42 Å
Bi ×4 at 0.7932 0.3802 0.4329; neighbours 5 O at 2.09–2.65 Å
O ×4 at 0.5683 0.3644 0.3281; neighbours 3 Bi at 2.09–2.42 Å
O ×4 at 0.0825 0.3489 0.9723; neighbours 3 Bi at 2.10–2.67 Å
O ×4 at 0.2819 0.9531 0.6589; neighbours 4 Bi at 2.10–2.65 Å
O ×4 at 0.7707 0.1937 0.6120; neighbours 4 Bi at 2.19–2.88 Å
O ×4 at 0.7150 0.9425 0.0727; neighbours 4 Bi at 2.14–2.73 Å
O ×4 at 0.8015 0.8568 0.7816; neighbours 3 Bi at 2.14–2.46 Å
Volume 81.4 Å³ per formula unit, formation energy -1.178 eV/atom